CeRu4M12 in Im-3 (No. 204): M = P, As and Sb (computed, from a machine-learned potential, ±5 kJ/mol per atom)

- CeRu4P12: a 8.026 Å, volume per formula unit 258.5 Å³, shortest distance from M 2.29 Å, energy of formation -1224 kJ/mol
- CeRu4As12: a 8.469 Å, volume per formula unit 303.7 Å³, shortest distance from M 2.43 Å, energy of formation -918 kJ/mol
- CeRu4Sb12: a 9.240 Å, volume per formula unit 394.4 Å³, shortest distance from M 2.60 Å, energy of formation -694 kJ/mol

TRu4B4 in I4_1/acd (No. 142): T = Ce, Pr, Nd, Sm, Eu, Tb, Dy, Ho, Er, Tm, Yb and Lu (±1.2 kcal/mol per atom)

compound	a (Å)	c (Å)	volume per formula unit (Å³)	T–Ru distance (Å)	energy of formation (kcal/mol)
CeRu4B4	7.453	15.046	104.5	2.91	-104
PrRu4B4	7.477	15.087	105.4	2.93	-90
NdRu4B4	7.470	15.075	105.1	2.93	-91
SmRu4B4	7.449	15.046	104.4	2.92	-93
EuRu4B4	7.444	15.050	104.3	2.91	-70
TbRu4B4	7.424	15.002	103.4	2.90	-96
DyRu4B4	7.415	14.993	103.1	2.89	-97
HoRu4B4	7.409	14.980	102.8	2.89	-97
ErRu4B4	7.401	14.968	102.5	2.88	-97
TmRu4B4	7.394	14.964	102.3	2.88	-96
YbRu4B4	7.388	14.966	102.1	2.87	-80
LuRu4B4	7.382	14.939	101.8	2.87	-96